MgCoYW2O8 polymorphs (calculated, machine-learned potential, ±7 meV/atom)

1) P1, 150.5 Å³ per formula unit, relative energy 70 meV/atom; a = 5.344 Å, b = 5.632 Å, c = 6.018 Å, α = 107.0 °, β = 90.9 °, γ = 118.0 °
   Y: 6 O at 2.20–2.29 Å
   Mg: 6 O at 2.00–2.22 Å
   Co: 6 O at 2.04–2.19 Å, 1 W at 2.64 Å
   W: 6 O at 1.81–2.14 Å, 0 to 1 Co at 2.64 Å
   O: 1 to 2 W at 1.81–2.14 Å, 0 to 1 Mg at 2.00–2.22 Å, 0 to 1 Co at 2.04–2.19 Å, 0 to 1 Y at 2.20–2.29 Å

2) P1, 151.3 Å³ per formula unit, relative energy 0 meV/atom; a = 5.128 Å, b = 5.809 Å, c = 5.908 Å, α = 107.3 °, β = 92.0 °, γ = 113.8 °
   Y: 6 O at 2.12–2.38 Å
   Mg: 5 O at 1.93–2.18 Å
   Co: 5 O at 1.95–2.24 Å
   W: 6 O at 1.90–2.19 Å, 1 W at 2.54 Å
   O: 1 to 2 W at 1.90–2.19 Å, 0 to 1 Mg at 1.93–2.18 Å, 0 to 1 Y at 2.12–2.38 Å, 0 to 1 Co at 1.95–2.24 Å

3) P1, 161.8 Å³ per formula unit, relative energy 89 meV/atom; a = 5.084 Å, b = 5.949 Å, c = 6.198 Å, α = 109.7 °, β = 92.1 °, γ = 111.3 °
   Y: 6 O at 2.22–2.39 Å
   Mg: 5 O at 1.93–2.09 Å
   Co: 5 O at 1.94–2.15 Å, 1 W at 2.54 Å
   W: 6 O at 1.75–2.15 Å, 0 to 1 Co at 2.54 Å, 1 W at 2.65 Å
   O: 1 to 2 W at 1.75–2.15 Å, 0 to 1 Y at 2.22–2.39 Å, 0 to 1 Co at 1.94–2.15 Å, 0 to 1 Mg at 1.93–2.09 Å

---

Cu3Y2W6O24 polymorphs (±20 kJ/mol)

a) P-1, 440.8 Å³ per formula unit, relative energy 93.0 kJ/mol; a = 5.941 Å, b = 6.009 Å, c = 13.377 Å, α = 90.9 °, β = 99.7 °, γ = 110.0 °
   Y: 7 O at 2.19–3.06 Å
   Cu: 3 to 4 O at 1.85–2.10 Å
   W: 6 O at 1.70–2.25 Å
   O: 1 to 2 W at 1.70–2.25 Å, 0 to 1 Y at 2.19–3.06 Å, 0 to 1 Cu at 1.85–2.10 Å

b) P2/c, 419.1 Å³ per formula unit, relative energy 0.0 kJ/mol; a = 9.714 Å, b = 5.817 Å, c = 17.286 Å, β = 120.9 °
   Y: 8 O at 2.17–3.16 Å
   Cu: 4 to 6 O at 1.90–2.37 Å
   W: 6 O at 1.72–2.24 Å
   O: 1 to 2 W at 1.72–2.24 Å, 0 to 1 Cu at 1.90–2.37 Å, 0 to 1 Y at 2.17–3.16 Å

---

YW2O4 polymorphs (±1.1 kcal/mol)

A) C2, 84.4 Å³ per formula unit, relative energy 0.0 kcal/mol; a = 8.299 Å, b = 9.625 Å, c = 5.707 Å, β = 132.2 °
   Y (0.000, 0.619, 0.000): 8 O at 2.24–2.54 Å
   Y (0.000, 0.367, 0.500): 8 O at 2.30–2.52 Å
   W (0.522, 0.521, 0.230): 4 O at 2.02–2.13 Å, 3 W at 2.40–2.82 Å
   W (0.712, 0.739, 0.212): 4 O at 1.97–2.11 Å, 3 W at 2.60–2.82 Å
   O (0.157, 0.562, 0.493): 2 W at 2.02–2.11 Å, 2 Y at 2.24–2.30 Å
   O (0.772, 0.432, 0.926): 2 W at 2.05–2.13 Å, 2 Y at 2.44–2.52 Å
   O (0.651, 0.324, 0.376): 2 W at 1.97–2.06 Å, 2 Y at 2.51–2.54 Å
   O (0.679, 0.679, 0.841): 2 W at 2.03–2.09 Å, 2 Y at 2.24–2.32 Å

B) I4_122, 78.6 Å³ per formula unit, relative energy 25.1 kcal/mol; a = 6.812 Å, c = 6.778 Å
   Y (0.500, 0.500, 0.000): 8 O at 2.28–2.51 Å
   W (0.538, 0.250, 0.625): 6 O at 2.10–2.18 Å, 2 W at 2.65 Å
   O (0.675, 0.966, 0.573): 3 W at 2.10–2.18 Å, 2 Y at 2.28–2.51 Å